# Crystal structures (calculated, ±0.07 eV/atom)

### Pr4Pd10In21
Space group C2/m (No. 12), 70 atoms in the conventional cell
Cell: a = 22.885 Å, b = 4.474 Å, c = 17.019 Å, β = 124.56 °
Pr ×4 at 0.7705 0.0000 0.6742; neighbours 11 In at 3.15–3.84 Å, 7 Pd at 3.35–4.01 Å, 2 Pr at 4.47 Å
Pr ×4 at 0.3784 0.5000 0.1679; neighbours 11 In at 3.15–3.82 Å, 7 Pd at 3.28–4.04 Å, 2 Pr at 4.47 Å
In ×4 at 0.5091 0.5000 0.5924; neighbours 4 Pd at 2.78–3.12 Å, 6 In at 2.93–3.19 Å, 1 Pr at 3.37 Å
In ×4 at 0.1160 0.5000 0.2048; neighbours 3 Pd at 2.73–2.85 Å, 7 In at 2.95–3.43 Å, 2 Pr at 3.15 Å
In ×4 at 0.2993 0.5000 0.4956; neighbours 4 Pd at 2.75–2.84 Å, 5 In at 3.11–3.24 Å, 3 Pr at 3.27–3.46 Å
In ×4 at 0.5425 0.0000 0.8684; neighbours 3 Pd at 2.70–2.85 Å, 7 In at 2.90–3.41 Å, 2 Pr at 3.15 Å
In ×4 at 0.6013 0.0000 0.4981; neighbours 4 Pd at 2.67–2.73 Å, 5 In at 3.06–3.15 Å, 1 Pr at 3.29 Å
In ×4 at 0.7989 0.5000 0.9992; neighbours 3 Pd at 2.75 Å, 6 In at 2.99–3.39 Å, 3 Pr at 3.26–3.39 Å
In ×4 at 0.4354 0.5000 0.7027; neighbours 5 Pd at 2.76–2.84 Å, 6 In at 3.11–3.34 Å, 2 Pr at 3.52 Å
In ×4 at 0.7514 0.5000 0.7944; neighbours 3 Pd at 2.73–2.76 Å, 6 In at 3.00–3.47 Å, 3 Pr at 3.22–3.38 Å
In ×4 at 0.8839 0.0000 0.9480; neighbours 3 Pd at 2.63–2.81 Å, 10 In at 3.19–3.47 Å, 2 Pr at 3.82–3.84 Å
In ×4 at 0.6292 0.0000 0.6974; neighbours 4 Pd at 2.75–2.78 Å, 5 In at 3.07–3.21 Å, 3 Pr at 3.28–3.47 Å
In ×2 at 0.0000 0.5000 0.0000; neighbours 4 Pd at 2.77 Å, 8 In at 2.90–3.19 Å
Pd ×4 at 0.2511 0.0000 0.1157; neighbours 7 In at 2.63–2.78 Å, 4 Pr at 3.37–3.98 Å
Pd ×4 at 0.6537 0.0000 0.3883; neighbours 7 In at 2.73–2.82 Å, 1 Pd at 3.09 Å, 3 Pr at 3.35–4.01 Å
Pd ×4 at 0.6362 0.5000 0.6062; neighbours 8 In at 2.71–3.12 Å, 3 Pr at 3.43–4.04 Å
Pd ×4 at 0.4953 0.0000 0.3134; neighbours 7 In at 2.67–2.84 Å, 1 Pd at 3.09 Å, 2 Pr at 3.28 Å
Pd ×4 at 0.4754 0.5000 0.8894; neighbours 9 In at 2.76–2.85 Å, 1 Pd at 3.26 Å, 2 Pr at 3.98 Å
Volume 717.5 Å³ per formula unit, formation energy -0.696 eV/atom

---

### Pr2PdIn8
Space group P4/mmm (No. 123), 11 atoms in the conventional cell
Cell: a = 4.645 Å, c = 12.091 Å
Pr ×2 at 0.5000 0.5000 0.3091; neighbours 12 In at 3.23–3.28 Å, 1 Pd at 3.74 Å, 5 Pr at 4.62–4.65 Å
In ×4 at 0.0000 0.5000 0.1231; neighbours 2 Pd at 2.76 Å, 7 In at 2.98–3.28 Å, 2 Pr at 3.23 Å
In ×2 at 0.0000 0.0000 0.3067; neighbours 8 In at 3.21–3.29 Å, 4 Pr at 3.28 Å
In ×2 at 0.0000 0.5000 0.5000; neighbours 4 Pr at 3.27 Å, 8 In at 3.28 Å
Pd ×1 at 0.5000 0.5000 0.0000; neighbours 8 In at 2.76 Å, 2 Pr at 3.74 Å
Volume 260.9 Å³ per formula unit, formation energy -0.596 eV/atom

---

### Pu2Pd2In
Space group P4/mbm (No. 127), 10 atoms in the conventional cell
Cell: a = 7.534 Å, c = 3.891 Å
Pu ×4 at 0.8273 0.3273 0.5000; neighbours 6 Pd at 2.86–3.02 Å, 4 In at 3.40 Å, 7 Pu at 3.68–3.94 Å
In ×2 at 0.5000 0.5000 0.0000; neighbours 4 Pd at 2.95 Å, 8 Pu at 3.40 Å
Pd ×4 at 0.8697 0.6303 0.0000; neighbours 1 Pd at 2.78 Å, 6 Pu at 2.86–3.02 Å, 2 In at 2.95 Å
Volume 110.4 Å³ per formula unit, formation energy -0.691 eV/atom

---

### RhPdIn2
Space group P4/mmm (No. 123), 4 atoms in the conventional cell
Cell: a = 4.596 Å, c = 3.094 Å
In ×2 at 0.0000 0.5000 0.5000; neighbours 4 Pd at 2.77 Å, 4 Rh at 2.77 Å, 6 In at 3.09–3.25 Å
Pd ×1 at 0.5000 0.5000 0.0000; neighbours 8 In at 2.77 Å, 2 Pd at 3.09 Å, 4 Rh at 3.25 Å
Rh ×1 at 0.0000 0.0000 0.0000; neighbours 8 In at 2.77 Å, 2 Rh at 3.09 Å, 4 Pd at 3.25 Å
Volume 65.4 Å³ per formula unit, formation energy -0.596 eV/atom